Relaxed crystal structures (calculated, machine-learned potential, ±0.05 eV per atom)

CuCeW2O8
Space group P-1 (No. 2), 24 atoms in the conventional cell
Cell: a = 7.229 Å, b = 7.390 Å, c = 7.503 Å, α = 115.14 °, β = 116.00 °, γ = 90.52 °
Ce ×2 at 0.1762 0.2785 0.4467; neighbours 8 O at 2.42–2.63 Å
Cu ×2 at 0.2326 0.7129 0.9924; neighbours 3 O at 1.88–2.32 Å
W ×2 at 0.2728 0.3020 0.0298; neighbours 6 O at 1.77–2.17 Å
W ×2 at 0.6492 0.1076 0.2970; neighbours 6 O at 1.75–2.35 Å
O ×2 at 0.1927 0.3596 0.8038; neighbours 1 W at 1.77 Å, 1 Cu at 2.32 Å, 1 Ce at 2.43 Å
O ×2 at 0.4613 0.5353 0.2595; neighbours 1 W at 1.78 Å, 1 Ce at 2.43 Å
O ×2 at 0.8536 0.0078 0.1973; neighbours 2 W at 1.95–2.06 Å, 1 Ce at 2.42 Å
O ×2 at 0.7117 0.0205 0.4948; neighbours 1 W at 1.75 Å, 1 Ce at 2.51 Å
O ×2 at 0.1769 0.6400 0.5522; neighbours 1 W at 1.80 Å, 2 Ce at 2.44–2.63 Å
O ×2 at 0.4840 0.8286 0.0124; neighbours 1 Cu at 1.92 Å, 3 W at 2.05–2.35 Å
O ×2 at 0.0561 0.3129 0.0902; neighbours 1 W at 1.81 Å, 1 Cu at 1.88 Å, 1 Ce at 2.55 Å
O ×2 at 0.3914 0.1740 0.2593; neighbours 2 W at 1.86–2.17 Å, 1 Ce at 2.45 Å
Volume 158.3 Å³ per formula unit, formation energy -29.23 eV per formula unit

CeCuZnP2
Space group P3m1 (No. 156), 5 atoms in the conventional cell
Cell: a = 4.035 Å, c = 6.690 Å
Ce ×1 at 0.0000 0.0000 0.9859; neighbours 6 P at 2.87–2.97 Å, 3 Cu at 3.29 Å, 3 Zn at 3.50 Å, 6 Ce at 4.03 Å
Zn ×1 at 0.6667 0.3333 0.3768; neighbours 4 P at 2.41–2.45 Å, 3 Cu at 2.92 Å, 3 Ce at 3.50 Å
Cu ×1 at 0.3333 0.6667 0.6391; neighbours 4 P at 2.42–2.53 Å, 3 Zn at 2.92 Å, 3 Ce at 3.29 Å
P ×1 at 0.3333 0.6667 0.2616; neighbours 3 Zn at 2.45 Å, 1 Cu at 2.53 Å, 3 Ce at 2.97 Å
P ×1 at 0.6667 0.3333 0.7366; neighbours 1 Zn at 2.41 Å, 3 Cu at 2.42 Å, 3 Ce at 2.87 Å
Volume 94.3 Å³ per formula unit, formation energy -4.46 eV per formula unit

CeCuPb
Space group P6_3mc (No. 186), 6 atoms in the conventional cell
Cell: a = 4.614 Å, c = 7.817 Å
Ce ×2 at 0.0000 0.0000 0.5188; neighbours 6 Cu at 3.12–3.51 Å, 6 Pb at 3.22–3.39 Å, 8 Ce at 3.91–4.61 Å
Cu ×2 at 0.3333 0.6667 0.8112; neighbours 4 Pb at 2.70–3.44 Å, 6 Ce at 3.12–3.51 Å
Pb ×2 at 0.3333 0.6667 0.2514; neighbours 4 Cu at 2.70–3.44 Å, 6 Ce at 3.22–3.39 Å
Volume 72.1 Å³ per formula unit, formation energy -1.78 eV per formula unit